# Crystal structures (calculated, machine-learned potential, ±0.7 kcal/mol per atom)

### VO3
Space group P-1 (No. 2), 8 atoms in the conventional cell
Cell: a = 3.786 Å, b = 5.506 Å, c = 5.656 Å, α = 118.86 °, β = 91.97 °, γ = 107.99 °
V ×2 at 0.4083 0.4496 0.2064
O ×2 at 0.9831 0.4588 0.2502
O ×2 at 0.6368 0.7858 0.6352
O ×2 at 0.3535 0.2308 0.8549
Volume 47.9 Å³ per formula unit, formation energy -145 kcal/mol

### Cd4Bi2O7
Space group P1 (No. 1), 52 atoms in the conventional cell
Cell: a = 8.721 Å, b = 9.878 Å, c = 11.190 Å, α = 80.49 °, β = 67.47 °, γ = 67.43 °
Cd ×1 at 0.5894 0.9056 0.3784
Cd ×1 at 0.7545 0.5112 0.2118
Cd ×1 at 0.5003 0.8868 0.1157
Cd ×1 at 0.6596 0.1684 0.1304
Cd ×1 at 0.4179 0.3393 0.3873
Cd ×1 at 0.3942 0.5940 0.1298
Cd ×1 at 0.7604 0.6750 0.8649
Cd ×1 at 0.0275 0.4194 0.6284
Cd ×1 at 0.8373 0.8922 0.5742
Cd ×1 at 0.1379 0.1291 0.4434
Cd ×1 at 0.0058 0.5848 0.3548
Cd ×1 at 0.9904 0.0538 0.7391
Cd ×1 at 0.9492 0.7422 0.0914
Cd ×1 at 0.6470 0.3859 0.8876
Cd ×1 at 0.4968 0.1315 0.8654
Cd ×1 at 0.4129 0.1257 0.5927
Bi ×1 at 0.2675 0.7381 0.4605
Bi ×1 at 0.0228 0.2345 0.9400
Bi ×1 at 0.0240 0.9752 0.2379
Bi ×1 at 0.2233 0.2928 0.1461
Bi ×1 at 0.6360 0.6461 0.6044
Bi ×1 at 0.3160 0.8470 0.8929
Bi ×1 at 0.7045 0.2843 0.5522
Bi ×1 at 0.2631 0.5072 0.7735
O ×1 at 0.8026 0.9533 0.2152
O ×1 at 0.7125 0.6536 0.3991
O ×1 at 0.7452 0.7025 0.0616
O ×1 at 0.4719 0.5392 0.2967
O ×1 at 0.3600 0.9062 0.3329
O ×1 at 0.0806 0.9280 0.5771
O ×1 at 0.4273 0.3739 0.1024
O ×1 at 0.9099 0.4239 0.8488
O ×1 at 0.0439 0.7831 0.3795
O ×1 at 0.1801 0.7755 0.0910
O ×1 at 0.4857 0.1047 0.0684
O ×1 at 0.1467 0.3634 0.4103
O ×1 at 0.8884 0.6641 0.6545
O ×1 at 0.5198 0.8964 0.9036
O ×1 at 0.8324 0.1580 0.9207
O ×1 at 0.8999 0.2597 0.6268
O ×1 at 0.0248 0.5169 0.1712
O ×1 at 0.5118 0.6237 0.9151
O ×1 at 0.9038 0.1298 0.4070
O ×1 at 0.5731 0.8718 0.5841
O ×1 at 0.8398 0.2904 0.1255
O ×1 at 0.6413 0.1041 0.6560
O ×1 at 0.5139 0.3675 0.7677
O ×1 at 0.3670 0.6669 0.6446
O ×1 at 0.1481 0.0414 0.0196
O ×1 at 0.2189 0.3070 0.9490
O ×1 at 0.2964 0.3943 0.6195
O ×1 at 0.1927 0.1200 0.7664
Volume 205.5 Å³ per formula unit, formation energy -331 kcal/mol

### CaW2O4
Space group Pnma (No. 62), 28 atoms in the conventional cell
Cell: a = 8.835 Å, b = 2.868 Å, c = 11.617 Å
Ca ×4 at 0.2494 0.2500 0.8615
W ×4 at 0.3825 0.7500 0.6038
W ×4 at 0.5964 0.2500 0.8837
O ×4 at 0.9288 0.7500 0.5685
O ×4 at 0.0336 0.7500 0.2226
O ×4 at 0.6035 0.7500 0.5353
O ×4 at 0.7937 0.2500 0.2849
Volume 73.6 Å³ per formula unit, formation energy -336 kcal/mol

---

# Reaction energies between solids at 0 K

2 MnO2 + In2O3 → Mn2In2O7   -5 ± 4 kcal/mol
5 Sb2O3 + 3 Gd2O3 → 2 Gd3Sb5O12   -91 ± 15 kcal/mol
2 Li2O + 3 MoO2 → Li4Mo3O8   -51 ± 6 kcal/mol
2 MnO2 + 3 ZnO → Zn3Mn2O7   11 ± 5 kcal/mol

---

# GeO2 with oxides of the 3d metals (±0.08 eV)

| element | reaction | reaction energy per formula unit formed (eV) | change in volume (%) |
| --- | --- | --- | --- |
| Mn | MnO + GeO2 → MnGeO3 | -0.34 | 19.6 |
| Co | CoO + GeO2 → CoGeO3 | -0.24 | 6.8 |
| Cu | CuO + GeO2 → CuGeO3 | 0.00 | 22.5 |
| Zn | ZnO + GeO2 → ZnGeO3 | -0.08 | -4.6 |

---

# K2O with oxides of the lanthanides (±6 kJ/mol)

| element | reaction | reaction energy per formula unit formed (kJ/mol) |
| --- | --- | --- |
| La | La2O3 + K2O ⟶ 2 KLaO2 | -48 |
| Pr | Pr2O3 + K2O ⟶ 2 KPrO2 | -57 |
| Nd | Nd2O3 + K2O ⟶ 2 KNdO2 | -58 |
| Sm | Sm2O3 + K2O ⟶ 2 KSmO2 | -62 |
| Eu | Eu2O3 + K2O ⟶ 2 KEuO2 | -58 |
| Gd | Gd2O3 + K2O ⟶ 2 KGdO2 | -61 |
| Dy | Dy2O3 + K2O ⟶ 2 KDyO2 | -68 |
| Ho | Ho2O3 + K2O ⟶ 2 KHoO2 | -68 |
| Er | Er2O3 + K2O ⟶ 2 KErO2 | -70 |
| Tm | Tm2O3 + K2O ⟶ 2 KTmO2 | -72 |
| Yb | Yb2O3 + K2O ⟶ 2 KYbO2 | -69 |
| Lu | Lu2O3 + K2O ⟶ 2 KLuO2 | -66 |

---

# IrO2 with oxides of the alkali metals (±14 kJ/mol)

| element | reaction | reaction energy per formula unit formed (kJ/mol) | change in volume (%) |
| --- | --- | --- | --- |
| Na | 2 Na2O + IrO2 = Na4IrO4 | -141 | 3.8 |
| K | 2 K2O + IrO2 = K4IrO4 | -223 | 4.9 |
| Cs | 2 Cs2O + IrO2 = Cs4IrO4 | -230 | -3.1 |

---

# Eu2O3 with oxides of the 4d metals (±18 kJ/mol)

| element | reaction | reaction energy per formula unit formed (kJ/mol) |
| --- | --- | --- |
| Zr | 2 ZrO2 + Eu2O3 -> Eu2Zr2O7 | -23 |
| Mo | 2 MoO2 + Eu2O3 -> Eu2Mo2O7 | 22 |
| Ru | 2 RuO2 + Eu2O3 -> Eu2Ru2O7 | -28 |

---

# Crystal structures (±0.03 eV/atom)

### Zn2TeCl2O3
Space group Pccn (No. 56), 64 atoms in the conventional cell
Cell: a = 10.412 Å, b = 15.435 Å, c = 7.601 Å
Zn ×8 at 0.7380 0.9739 0.3973
Zn ×8 at 0.5058 0.8882 0.1602
Te ×8 at 0.4728 0.4020 0.7933
Cl ×8 at 0.5855 0.7119 0.8396
Cl ×8 at 0.7053 0.1228 0.9224
O ×8 at 0.0570 0.4896 0.6924
O ×8 at 0.9149 0.9170 0.4371
O ×8 at 0.8104 0.5580 0.6424
Volume 152.7 Å³ per formula unit, formation energy -1.474 eV/atom

### CoPb2La4Mn5O18
Space group P1 (No. 1), 30 atoms in the conventional cell
Cell: a = 5.458 Å, b = 7.783 Å, c = 9.362 Å, α = 66.15 °, β = 73.26 °, γ = 89.92 °
La ×1 at 0.1629 0.9201 0.6672
La ×1 at 0.5014 0.7507 0.0021
La ×1 at 0.8356 0.0872 0.3300
La ×1 at 0.1680 0.4161 0.6661
Mn ×1 at 0.0027 0.9987 0.0005
Mn ×1 at 0.3316 0.3331 0.3326
Mn ×1 at 0.6662 0.6680 0.6665
Mn ×1 at 0.0002 0.4997 0.0001
Mn ×1 at 0.3337 0.8336 0.3331
Co ×1 at 0.6653 0.1683 0.6683
Pb ×1 at 0.4994 0.2476 0.9999
Pb ×1 at 0.8294 0.5743 0.3383
O ×1 at 0.2124 0.4521 0.1441
O ×1 at 0.0317 0.2423 0.0080
O ×1 at 0.5302 0.7959 0.4837
O ×1 at 0.6865 0.3922 0.1874
O ×1 at 0.6483 0.9352 0.1469
O ×1 at 0.2965 0.0874 0.3281
O ×1 at 0.3596 0.5757 0.3445
O ×1 at 0.8931 0.1114 0.8138
O ×1 at 0.0253 0.7319 0.5238
O ×1 at 0.9929 0.2657 0.4748
O ×1 at 0.1273 0.8863 0.1872
O ×1 at 0.6304 0.4341 0.6552
O ×1 at 0.6983 0.9023 0.6784
O ×1 at 0.3399 0.0452 0.8588
O ×1 at 0.3106 0.6109 0.8110
O ×1 at 0.4517 0.2178 0.5143
O ×1 at 0.9659 0.7585 0.9867
O ×1 at 0.8029 0.5575 0.8486
Volume 345.3 Å³ per formula unit, formation energy -2.462 eV/atom

---

# Ag2O with oxides of the pnictogens (±3 kcal/mol)

| element | reaction | reaction energy per formula unit formed (kcal/mol) | change in volume (%) |
| --- | --- | --- | --- |
| P | P2O5 + 3 Ag2O -> 2 Ag3PO4 | -45 | -10.1 |
| As | As2O5 + 3 Ag2O -> 2 Ag3AsO4 | -31 | -5.9 |
| Sb | Sb2O5 + 3 Ag2O -> 2 Ag3SbO4 | -18 | -8.2 |